# Polymorphs of MgCoPrO3 (computed, from a machine-learned potential, ±4 kJ/mol)

A) P1, 89.1 Å³ per formula unit, energy above the lowest 94.4 kJ/mol
   Pr: 5 O at 2.23–2.55 Å
   Mg: 4 O at 1.91–2.14 Å
   Co: 4 O at 1.93–2.33 Å
   O: 2 Co at 1.93–2.09 Å, 1 Mg at 2.14 Å, 2 Pr at 2.39–2.42 Å
   O: 1 Mg at 1.91 Å, 2 Pr at 2.23–2.26 Å
   O: 2 Co at 1.98–2.33 Å, 2 Mg at 2.01 Å, 1 Pr at 2.55 Å
B) Imm2, 69.4 Å³ per formula unit, energy above the lowest 0.0 kJ/mol
   Pr: 8 O at 2.50–2.59 Å
   Mg: 5 O at 2.01–2.05 Å
   Co: 5 O at 2.04–2.21 Å
   O: 1 Mg at 2.01 Å, 1 Co at 2.04 Å, 4 Pr at 2.59 Å
   O: 2 Mg at 2.05 Å, 2 Co at 2.21 Å, 2 Pr at 2.50 Å
   O: 2 Mg at 2.02 Å, 2 Co at 2.04 Å, 2 Pr at 2.52 Å


# Polymorphs of Pr2Co7 (±6 kJ/mol)

a) P6_3/mmc, 134.0 Å³ per formula unit, relative energy 0.0 kJ/mol; a = 5.040 Å, c = 24.362 Å
   Pr (0.667, 0.333, 0.973): 12 Co at 2.93–3.16 Å, 10 Pr at 3.19–5.04 Å
   Pr (0.667, 0.333, 0.828): 18 Co at 2.91–3.25 Å, 8 Pr at 3.54–5.04 Å
   Co (0.165, 0.835, 0.588): 7 Co at 2.44–2.58 Å, 5 Pr at 2.93–3.25 Å
   Co (0.167, 0.833, 0.750): 8 Co at 2.45–2.53 Å, 4 Pr at 3.15 Å
   Co (0.000, 0.000, 0.500): 6 Co at 2.58 Å, 6 Pr at 2.98 Å
   Co (0.000, 0.000, 0.331): 9 Co at 2.45–2.91 Å, 3 Pr at 2.91 Å
   Co (0.667, 0.333, 0.168): 9 Co at 2.44–2.91 Å, 3 Pr at 2.91 Å
b) R-3m, 134.0 Å³ per formula unit, relative energy 0.1 kJ/mol; a = 5.041 Å, c = 36.520 Å
   Pr (0.000, 0.000, 0.948): 18 Co at 2.91–3.25 Å, 8 Pr at 3.54–5.04 Å
   Pr (0.000, 0.000, 0.851): 12 Co at 2.93–3.16 Å, 10 Pr at 3.20–5.04 Å
   Co (0.667, 0.333, 0.833): 6 Co at 2.58 Å, 6 Pr at 2.98 Å
   Co (0.000, 0.000, 0.721): 9 Co at 2.44–2.91 Å, 3 Pr at 2.91 Å
   Co (0.667, 0.333, 0.946): 9 Co at 2.45–2.91 Å, 3 Pr at 2.91 Å
   Co (0.500, 0.000, 0.000): 8 Co at 2.45–2.52 Å, 4 Pr at 3.15 Å
   Co (0.997, 0.499, 0.892): 7 Co at 2.44–2.58 Å, 5 Pr at 2.93–3.25 Å